Crystal structures (calculated, machine-learned potential, ±5 kJ/mol per atom)

RuCl3
Space group Pmmn (No. 59), 16 atoms in the conventional cell, origin choice 2
Cell: a = 5.608 Å, b = 10.523 Å, c = 6.081 Å
Ru ×4 at 0.0182 0.2500 0.2447
Cl ×2 at 0.7500 0.7500 0.0725
Cl ×4 at 0.2500 0.5993 0.9059
Cl ×2 at 0.7500 0.2500 0.5462
Cl ×4 at 0.2500 0.4090 0.4032
Volume 89.7 Å³ per formula unit, formation energy -257 kJ/mol

Tm3TaO7
Space group Cmcm (No. 63), 44 atoms in the conventional cell
Cell: a = 10.412 Å, b = 7.209 Å, c = 7.393 Å
Tm ×8 at 0.7300 0.7136 0.7500
Tm ×4 at 0.5000 0.0000 0.0000
Ta ×4 at 0.5000 0.5000 0.0000
O ×8 at 0.8677 0.4792 0.7500
O ×16 at 0.6301 0.3050 0.9644
O ×4 at 0.5000 0.4166 0.2500
Volume 138.7 Å³ per formula unit, formation energy -3948 kJ/mol

LiFeHP2O8
Space group P2_1 (No. 4), 26 atoms in the conventional cell
Cell: a = 4.898 Å, b = 7.915 Å, c = 7.554 Å, β = 103.42 °
Li ×2 at 0.8511 0.3717 0.3969
Fe ×2 at 0.2390 0.4904 0.7415
P ×2 at 0.8546 0.3440 0.9869
P ×2 at 0.3798 0.1624 0.5052
H ×2 at 0.3193 0.5185 0.2853
O ×2 at 0.8581 0.5443 0.5816
O ×2 at 0.8165 0.1741 0.0788
O ×2 at 0.9456 0.8251 0.1358
O ×2 at 0.9894 0.4224 0.1770
O ×2 at 0.2623 0.3344 0.5389
O ×2 at 0.3966 0.6783 0.6045
O ×2 at 0.5074 0.0833 0.6978
O ×2 at 0.4082 0.9365 0.1008
Volume 142.4 Å³ per formula unit, formation energy -2552 kJ/mol

AgSO4
Space group C2/c (No. 15), 96 atoms in the conventional cell
Cell: a = 12.856 Å, b = 13.582 Å, c = 9.384 Å, β = 132.35 °
Ag ×4 at 0.0000 0.0000 0.5000
Ag ×4 at 0.5000 0.0000 0.0000
Ag ×4 at 0.2500 0.2500 0.5000
Ag ×4 at 0.2500 0.2500 0.0000
S ×8 at 0.4715 0.7636 0.4451
S ×8 at 0.7696 0.0233 0.5387
O ×8 at 0.5945 0.3057 0.7175
O ×8 at 0.3744 0.7588 0.9258
O ×8 at 0.5600 0.7347 0.9364
O ×8 at 0.5855 0.8627 0.1396
O ×8 at 0.3066 0.1026 0.1081
O ×8 at 0.1558 0.9588 0.9939
O ×8 at 0.3319 0.9588 0.9811
O ×8 at 0.1322 0.0713 0.7708
Volume 75.7 Å³ per formula unit, formation energy -591 kJ/mol

MoBN3
Space group P-1 (No. 2), 20 atoms in the conventional cell
Cell: a = 4.876 Å, b = 7.328 Å, c = 7.715 Å, α = 79.80 °, β = 74.68 °, γ = 87.04 °
B ×2 at 0.6456 0.7577 0.5569
B ×2 at 0.1815 0.9595 0.6961
Mo ×2 at 0.1598 0.7084 0.9277
Mo ×2 at 0.9485 0.3769 0.6901
N ×2 at 0.3928 0.8159 0.6764
N ×2 at 0.1192 0.4569 0.8442
N ×2 at 0.9412 0.8907 0.8720
N ×2 at 0.1656 0.1423 0.6032
N ×2 at 0.6897 0.2432 0.8850
N ×2 at 0.2497 0.4325 0.4170
Volume 65.4 Å³ per formula unit, formation energy -39 kJ/mol

CaBi4O8
Space group P1 (No. 1), 13 atoms in the conventional cell
Cell: a = 3.460 Å, b = 7.130 Å, c = 8.861 Å, α = 75.29 °, β = 78.85 °, γ = 76.02 °
Ca ×1 at 0.3565 0.1454 0.1333
Bi ×1 at 0.6193 0.6300 0.1321
Bi ×1 at 0.1218 0.2461 0.5144
Bi ×1 at 0.8730 0.8151 0.4366
Bi ×1 at 0.3715 0.4748 0.8009
O ×1 at 0.9036 0.5707 0.6233
O ×1 at 0.4884 0.6435 0.3759
O ×1 at 0.5407 0.2315 0.6919
O ×1 at 0.1735 0.4446 0.2057
O ×1 at 0.9671 0.8766 0.1815
O ×1 at 0.7572 0.1271 0.3591
O ×1 at 0.8587 0.3164 0.9606
O ×1 at 0.2657 0.9082 0.5608
Volume 203.1 Å³ per formula unit, formation energy -1673 kJ/mol

MgFe10O9F11
Space group P1 (No. 1), 31 atoms in the conventional cell
Cell: a = 4.766 Å, b = 4.768 Å, c = 15.116 Å, α = 90.02 °, β = 90.62 °, γ = 94.23 °
Mg ×1 at 0.9836 0.4747 0.6969
Fe ×1 at 0.0236 0.0124 0.0023
Fe ×1 at 0.0214 0.0089 0.1976
Fe ×1 at 0.0376 0.0141 0.3982
Fe ×1 at 0.9363 0.9675 0.5949
Fe ×1 at 0.9244 0.9737 0.8045
Fe ×1 at 0.5191 0.5077 0.1037
Fe ×1 at 0.5403 0.5244 0.4844
Fe ×1 at 0.5269 0.5087 0.2945
Fe ×1 at 0.4991 0.4593 0.7019
Fe ×1 at 0.5173 0.5260 0.9154
O ×1 at 0.7539 0.1307 0.7054
O ×1 at 0.7258 0.7079 0.0044
O ×1 at 0.7287 0.7103 0.2007
O ×1 at 0.7400 0.7127 0.3953
O ×1 at 0.7133 0.6172 0.5993
O ×1 at 0.7163 0.6309 0.8028
O ×1 at 0.3083 0.3222 0.0008
O ×1 at 0.3180 0.3080 0.2008
O ×1 at 0.3192 0.3172 0.3989
F ×1 at 0.8162 0.2069 0.1043
F ×1 at 0.8315 0.2007 0.2993
F ×1 at 0.8013 0.1897 0.4893
F ×1 at 0.7705 0.1773 0.9009
F ×1 at 0.2196 0.3109 0.6066
F ×1 at 0.2189 0.3153 0.7965
F ×1 at 0.2266 0.8142 0.1045
F ×1 at 0.2296 0.8216 0.4990
F ×1 at 0.2247 0.8220 0.2996
F ×1 at 0.2158 0.8236 0.8910
F ×1 at 0.2032 0.8140 0.7062
Volume 342.5 Å³ per formula unit, formation energy -6206 kJ/mol

NiYW2O8
Space group P2/c (No. 13), 24 atoms in the conventional cell
Cell: a = 5.055 Å, b = 5.593 Å, c = 10.722 Å, β = 113.42 °
Y ×2 at 0.5000 0.7066 0.2500
Ni ×2 at 0.0000 0.3328 0.2500
W ×4 at 0.2611 0.1794 0.0090
O ×4 at 0.7653 0.3735 0.3612
O ×4 at 0.3497 0.9188 0.8834
O ×4 at 0.2614 0.6045 0.3807
O ×4 at 0.8544 0.8880 0.4072
Volume 139.1 Å³ per formula unit, formation energy -2804 kJ/mol